Li9Co3P8O29 polymorphs (calculated, ±30 kJ/mol)

A) P-3c1, 546.1 Å³ per formula unit, energy above the lowest 47.3 kJ/mol; a = 9.653 Å, c = 13.532 Å
   Li: 4 to 6 O at 1.82–2.38 Å
   Co: 6 O at 1.96–2.01 Å
   P: 4 O at 1.49–1.59 Å
   O: 1 to 2 P at 1.49–1.59 Å, 0 to 1 Co at 1.96–2.01 Å, 0 to 3 Li at 1.82–2.38 Å
B) Cc, 537.6 Å³ per formula unit, energy above the lowest 27.5 kJ/mol; a = 16.532 Å, b = 9.654 Å, c = 13.478 Å, β = 91.5 °
   Li: 4 to 5 O at 1.84–2.30 Å
   Co: 6 O at 1.89–2.05 Å
   P: 4 O at 1.49–1.59 Å
   O: 1 to 2 P at 1.49–1.59 Å, 0 to 3 Li at 1.84–2.30 Å, 0 to 1 Co at 1.89–2.05 Å
C) P-3c1, 523.0 Å³ per formula unit, energy above the lowest 0.0 kJ/mol; a = 9.472 Å, c = 13.464 Å
   Li: 4 to 6 O at 1.83–2.33 Å
   Co: 6 O at 1.90 Å
   P: 4 O at 1.50–1.58 Å
   O: 1 to 2 P at 1.50–1.58 Å, 0 to 1 Co at 1.90 Å, 0 to 3 Li at 1.83–2.33 Å